# Crystal structure (computed, ±5 kJ/mol per atom)

### Sm2Co5Ni5
Space group Pmmm (No. 47), 12 atoms in the conventional cell
Cell: a = 3.939 Å, b = 4.963 Å, c = 8.514 Å
Sm ×1; neighbours 6 Co at 2.85–2.90 Å, 12 Ni at 3.15 Å, 6 Sm at 3.94–4.93 Å
Sm ×1; neighbours 10 Co at 2.83–3.17 Å, 8 Ni at 3.16 Å, 6 Sm at 3.94–4.93 Å
Co ×2; neighbours 5 Co at 2.39–2.90 Å, 4 Ni at 2.45 Å, 3 Sm at 2.83–2.90 Å
Co ×2; neighbours 6 Ni at 2.42–2.44 Å, 3 Co at 2.80–2.90 Å, 3 Sm at 2.85 Å
Co ×1; neighbours 4 Co at 2.39 Å, 4 Ni at 2.47 Å, 4 Sm at 3.17 Å
Ni ×1; neighbours 4 Co at 2.42 Å, 4 Ni at 2.46 Å, 4 Sm at 3.17 Å
Ni ×4; neighbours 5 Co at 2.44–2.47 Å, 3 Ni at 2.46–2.49 Å, 4 Sm at 3.15 Å
Volume 166.4 Å³ per formula unit, formation energy −170 kJ/mol


# Crystal structures (±0.05 eV/atom)

SmCo2Ni3
Space group P6/mmm (No. 191), 6 atoms in the conventional cell
Cell: a = 4.922 Å, c = 3.953 Å
Sm ×1 at 0.0000 0.0000 0.0000
Co ×2 at 0.3333 0.6667 0.0000
Ni ×3 at 0.5000 0.0000 0.5000
Volume 82.9 Å³ per formula unit, formation energy -0.158 eV/atom
Same arrangement of atoms: LaRh2Ni3

SmCo3Ni2
Space group P6/mmm (No. 191), 6 atoms in the conventional cell
Cell: a = 4.880 Å, c = 4.038 Å
Sm ×1 at 0.0000 0.0000 0.0000
Co ×3 at 0.5000 0.5000 0.5000
Ni ×2 at 0.6667 0.3333 0.0000
Volume 83.3 Å³ per formula unit, formation energy -0.157 eV/atom
Same arrangement of atoms: LaCo3Ni2